Crystal structure (calculated, from a machine-learned potential, ±0.05 eV/atom)

Ti2ReCo
Space group Fm-3m (No. 225), 16 atoms in the conventional cell
Cell: a = 6.086 Å
Ti ×8; neighbours 4 Co at 2.64 Å, 4 Re at 2.64 Å, 6 Ti at 3.04 Å
Co ×4; neighbours 8 Ti at 2.64 Å, 6 Re at 3.04 Å
Re ×4; neighbours 8 Ti at 2.64 Å, 6 Co at 3.04 Å
Volume 56.4 Å³ per formula unit, formation energy -0.397 eV/atom
Same arrangement of atoms: Y2PdAg, Lu2PdPt, HfAu2Zn, MgLu2Tc